Crystal structures (computed, ±0.05 eV/atom)

TlBiS2
Space group P-1 (No. 2), 8 atoms in the conventional cell
Cell: a = 6.090 Å, b = 6.092 Å, c = 7.111 Å, α = 115.17 °, β = 105.12 °, γ = 101.24 °
Tl ×2 at 0.9155 0.6680 0.7510; neighbours 6 S at 3.00–3.23 Å
Bi ×2 at 0.6025 0.8519 0.2493; neighbours 4 S at 2.56–2.84 Å
S ×2 at 0.5781 0.4171 0.2285; neighbours 2 Bi at 2.56–2.84 Å, 3 Tl at 3.00–3.21 Å
S ×2 at 0.1893 0.8476 0.2742; neighbours 2 Bi at 2.56–2.83 Å, 3 Tl at 3.00–3.23 Å
Volume 108.0 Å³ per formula unit, formation energy -0.292 eV/atom

---

MgSn3
Space group Fm-3m (No. 225), 16 atoms in the conventional cell
Cell: a = 7.381 Å
Mg ×4 at 0.5000 0.5000 0.0000; neighbours 8 Sn at 3.20 Å
Sn ×4 at 0.5000 0.0000 0.0000; neighbours 8 Sn at 3.20 Å
Sn ×8 at 0.2500 0.2500 0.7500; neighbours 4 Sn at 3.20 Å, 4 Mg at 3.20 Å
Volume 100.5 Å³ per formula unit, formation energy 0.038 eV/atom
Same arrangement of atoms: CdTl3, LiHg3, Os3O, MgGa3

---

BaMg14Sb
Space group Amm2 (No. 38), 32 atoms in the conventional cell
Cell: a = 10.511 Å, b = 6.497 Å, c = 11.655 Å
Ba ×2 at 0.5000 0.5000 0.6711; neighbours 2 Sb at 3.26 Å, 10 Mg at 3.34–3.42 Å
Mg ×2 at 0.0000 0.5000 0.6698; neighbours 12 Mg at 3.13–3.35 Å
Mg ×2 at 0.0000 0.0000 0.6743; neighbours 12 Mg at 3.13–3.43 Å
Mg ×4 at 0.5000 0.7582 0.4236; neighbours 1 Sb at 3.04 Å, 8 Mg at 3.14–3.35 Å, 2 Ba at 3.34 Å
Mg ×4 at 0.0000 0.7445 0.4165; neighbours 12 Mg at 3.10–3.43 Å
Mg ×8 at 0.2333 0.7533 0.5798; neighbours 10 Mg at 3.10–3.44 Å, 1 Sb at 3.32 Å, 1 Ba at 3.42 Å
Mg ×4 at 0.2367 0.0000 0.3386; neighbours 11 Mg at 3.13–3.44 Å, 1 Ba at 3.39 Å
Mg ×4 at 0.2647 0.5000 0.3318; neighbours 11 Mg at 3.17–3.36 Å, 1 Sb at 3.28 Å
Sb ×2 at 0.5000 0.0000 0.6473; neighbours 8 Mg at 3.04–3.32 Å, 2 Ba at 3.26 Å
Volume 398.0 Å³ per formula unit, formation energy -0.019 eV/atom